## Reactions of CrO3 with oxides of the 3d metals (calculated, from a machine-learned potential, ±2 kcal/mol)

element  reaction             reaction energy per formula unit formed (kcal/mol)
Mn       MnO + CrO3 = MnCrO4  -26
Co       CoO + CrO3 = CoCrO4  -21
Ni       NiO + CrO3 = NiCrO4  -18
Cu       CuO + CrO3 = CuCrO4  -12
Zn       ZnO + CrO3 = ZnCrO4  -13

---

## Reactions of CrO3 with oxides of group 12 (±0.1 eV)

| element | reaction | reaction energy per formula unit formed (eV) |
| --- | --- | --- |
| Zn | ZnO + CrO3 -> ZnCrO4 | -0.55 |
| Cd | CdO + CrO3 -> CdCrO4 | -0.91 |
| Hg | HgO + CrO3 -> HgCrO4 | -0.41 |